Bond lengths by coordination number (computed, machine-learned potential)

bond     neighbours  average length, median (Å)  average length, middle 80% (Å)  crystals  example
In(I)–F  6           2.57                        2.05–2.62                       13        Cs2InGaF6

Na3InF6 polymorphs (±6 kJ/mol)

1) P2_1/c, 131.6 Å³ per formula unit, relative energy 0.0 kJ/mol; a = 5.579 Å, b = 5.810 Å, c = 9.751 Å, β = 123.6 °
   Na (0.000, 0.500, 0.500): 6 F at 2.20–2.34 Å
   Na (0.220, 0.057, 0.737): 7 F at 2.27–2.76 Å
   In (0.500, 0.500, 0.000): 6 F at 2.05–2.07 Å
   F (0.241, 0.790, 0.916): 1 In at 2.07 Å, 3 Na at 2.28–2.53 Å
   F (0.399, 0.425, 0.766): 1 In at 2.07 Å, 3 Na at 2.28–2.34 Å
   F (0.141, 0.320, 0.945): 1 In at 2.05 Å, 4 Na at 2.20–2.76 Å

2) Fm-3m, 147.0 Å³ per formula unit, relative energy 128.6 kJ/mol; a = 8.377 Å
   Na (0.750, 0.750, 0.750): no near neighbours
   Na (0.000, 0.000, 0.000): 6 F at 2.15 Å
   In (0.500, 0.000, 0.000): 6 F at 2.04 Å
   F (0.000, 0.000, 0.743): 1 In at 2.04 Å, 1 Na at 2.15 Å

InOF polymorphs (±1.9 kJ/mol)

A) Fdd2, 37.0 Å³ per formula unit, energy above the lowest 0.0 kJ/mol; a = 8.313 Å, b = 10.145 Å, c = 7.021 Å
   In (0.549, 0.750, 0.251): 2 F at 2.12 Å, 4 O at 2.14–2.17 Å
   O (0.750, 0.887, 0.251): 4 In at 2.14–2.17 Å
   F (0.874, 0.874, 0.627): 2 In at 2.12 Å
B) Fddd, 37.0 Å³ per formula unit, energy above the lowest 0.0 kJ/mol; a = 7.022 Å, b = 8.314 Å, c = 10.143 Å; origin choice 2
   In (0.375, 0.674, 0.375): 2 F at 2.12 Å, 4 O at 2.14–2.17 Å
   O (0.375, 0.875, 0.512): 4 In at 2.14–2.17 Å
   F (0.500, 0.500, 0.500): 2 In at 2.12 Å

Crystal structures (±0.03 eV/atom)

### Na3InF6
Space group P2_1/c (No. 14), 20 atoms in the conventional cell
Cell: a = 5.579 Å, b = 5.810 Å, c = 9.751 Å, β = 123.60 °
Na ×2 at 0.0000 0.5000 0.5000; neighbours 6 F at 2.20–2.34 Å
Na ×4 at 0.2196 0.0573 0.7373; neighbours 7 F at 2.27–2.76 Å
In ×2 at 0.5000 0.5000 0.0000; neighbours 6 F at 2.05–2.07 Å
F ×4 at 0.2414 0.7899 0.9157; neighbours 1 In at 2.07 Å, 3 Na at 2.28–2.53 Å
F ×4 at 0.3987 0.4250 0.7662; neighbours 1 In at 2.07 Å, 3 Na at 2.28–2.34 Å
F ×4 at 0.1415 0.3198 0.9454; neighbours 1 In at 2.05 Å, 4 Na at 2.20–2.76 Å
Volume 131.6 Å³ per formula unit, formation energy -2.942 eV/atom

### NaTl2InF6
Space group Fm-3m (No. 225), 40 atoms in the conventional cell
Cell: a = 8.614 Å
Na ×4 at 0.0000 0.0000 0.5000; neighbours 6 F at 2.25 Å
Tl ×8 at 0.7500 0.2500 0.7500
In ×4 at 0.5000 0.5000 0.0000; neighbours 6 F at 2.06 Å
F ×24 at 0.7607 0.0000 0.0000; neighbours 1 In at 2.06 Å, 1 Na at 2.25 Å
Volume 159.8 Å³ per formula unit, formation energy -2.454 eV/atom

Crystal structures (±0.05 eV per atom)

### MgInFe2O4
Space group R-3m (No. 166), 24 atoms in the conventional cell
Cell: a = 3.090 Å, c = 33.194 Å
Mg ×3 at 0.6667 0.3333 0.8333
In ×3 at 0.0000 0.0000 0.0000
Fe ×6 at 0.0000 0.0000 0.7597
O ×6 at 0.0000 0.0000 0.7017
O ×6 at 0.0000 0.0000 0.8683
Volume 91.5 Å³ per formula unit, formation energy -13.30 eV per formula unit

### MnFeIn
Space group P-6m2 (No. 187), 3 atoms in the conventional cell
Cell: a = 4.386 Å, c = 2.776 Å
Mn ×1 at 0.3333 0.6667 0.0000
In ×1 at 0.0000 0.0000 0.5000
Fe ×1 at 0.6667 0.3333 0.0000
Volume 46.2 Å³ per formula unit, formation energy 0.60 eV per formula unit

### FeNiIn
Space group P6_3/mmc (No. 194), 6 atoms in the conventional cell
Cell: a = 4.350 Å, c = 5.216 Å
In ×2 at 0.3333 0.6667 0.2500
Fe ×2 at 0.0000 0.0000 0.0000
Ni ×2 at 0.3333 0.6667 0.7500
Volume 42.7 Å³ per formula unit, formation energy 0.05 eV per formula unit

### FeNiIn
Space group P-6m2 (No. 187), 3 atoms in the conventional cell
Cell: a = 4.250 Å, c = 2.756 Å
In ×1 at 0.6667 0.3333 0.5000
Fe ×1 at 0.3333 0.6667 0.0000
Ni ×1 at 0.0000 0.0000 0.0000
Volume 43.1 Å³ per formula unit, formation energy 0.38 eV per formula unit

### InFeO3
Space group P6_3/mmc (No. 194), 10 atoms in the conventional cell
Cell: a = 3.320 Å, c = 12.129 Å
In ×2 at 0.0000 0.0000 0.5000
Fe ×2 at 0.3333 0.6667 0.7500
O ×2 at 0.0000 0.0000 0.7500
O ×4 at 0.6667 0.3333 0.4143
Volume 57.9 Å³ per formula unit, formation energy -9.09 eV per formula unit

### InFe2O4
Space group R-3m (No. 166), 21 atoms in the conventional cell
Cell: a = 3.337 Å, c = 25.575 Å
In ×3 at 0.6667 0.3333 0.3333
Fe ×6 at 0.6667 0.3333 0.1185
O ×6 at 0.6667 0.3333 0.0408
O ×6 at 0.6667 0.3333 0.2046
Volume 82.2 Å³ per formula unit, formation energy -11.94 eV per formula unit

### InFe17O24
Space group Imm2 (No. 44), 84 atoms in the conventional cell
Cell: a = 5.955 Å, b = 17.858 Å, c = 8.417 Å
In ×2 at 0.0000 0.0000 0.1279
Fe ×4 at 0.0000 0.7499 0.5014
Fe ×4 at 0.0000 0.5855 0.4964
Fe ×4 at 0.5000 0.6662 0.3775
Fe ×8 at 0.2526 0.8309 0.2532
Fe ×4 at 0.0000 0.6669 0.1250
Fe ×4 at 0.5000 0.5845 0.0066
Fe ×4 at 0.2484 0.5000 0.2444
Fe ×2 at 0.0000 0.5000 0.8734
O ×8 at 0.2405 0.6645 0.5096
O ×4 at 0.0000 0.7535 0.2549
O ×4 at 0.0000 0.9066 0.2663
O ×4 at 0.0000 0.5807 0.2554
O ×4 at 0.5000 0.5801 0.2453
O ×4 at 0.5000 0.7538 0.2495
O ×4 at 0.5000 0.9124 0.2416
O ×8 at 0.7402 0.6661 0.9952
O ×4 at 0.7775 0.5000 0.4875
O ×4 at 0.2649 0.5000 0.0008
Volume 447.6 Å³ per formula unit, formation energy -70.07 eV per formula unit

### In2FeSbO7
Space group Imma (No. 74), 44 atoms in the conventional cell
Cell: a = 7.046 Å, b = 7.121 Å, c = 9.974 Å
In ×4 at 0.7500 0.7500 0.7500
In ×4 at 0.5000 0.5000 0.0000
Fe ×4 at 0.7500 0.7500 0.2500
Sb ×4 at 0.5000 0.5000 0.5000
O ×4 at 0.0000 0.2500 0.3680
O ×4 at 0.5000 0.7500 0.5764
O ×4 at 0.0000 0.2500 0.6497
O ×16 at 0.7946 0.4681 0.8720
Volume 125.1 Å³ per formula unit, formation energy -19.02 eV per formula unit

Crystal structures (±1.2 kcal/mol per atom)

### Pr6Fe13In
Space group I4/mcm (No. 140), 80 atoms in the conventional cell
Cell: a = 8.060 Å, c = 23.327 Å
Pr ×8 at 0.0000 0.0000 0.1068
Pr ×16 at 0.1632 0.6632 0.3135
In ×4 at 0.5000 0.5000 0.2500
Fe ×4 at 0.5000 0.0000 0.0000
Fe ×16 at 0.7085 0.5666 0.5000
Fe ×16 at 0.1781 0.6781 0.4411
Fe ×16 at 0.3858 0.8858 0.4060
Volume 378.9 Å³ per formula unit, formation energy -26 kcal/mol

### FeRh2In
Space group P4/mmm (No. 123), 4 atoms in the conventional cell
Cell: a = 4.334 Å, c = 3.123 Å
In ×1 at 0.0000 0.0000 0.5000
Fe ×1 at 0.5000 0.5000 0.5000
Rh ×2 at 0.0000 0.5000 0.0000
Volume 58.7 Å³ per formula unit, formation energy -27 kcal/mol

### FeRh2In
Space group Fm-3m (No. 225), 16 atoms in the conventional cell
Cell: a = 6.163 Å
In ×4 at 0.5000 0.0000 0.5000
Fe ×4 at 0.5000 0.5000 0.5000
Rh ×8 at 0.2500 0.2500 0.2500
Volume 58.5 Å³ per formula unit, formation energy -30 kcal/mol